Relaxed crystal structures (computed, from a machine-learned potential, ±5 kJ/mol per atom)

### Sr2Rh5B4
Space group Fmmm (No. 69), 44 atoms in the conventional cell
Cell: a = 5.520 Å, b = 9.988 Å, c = 11.230 Å
Sr ×8; neighbours 8 B at 3.04–3.36 Å, 11 Rh at 3.09–4.00 Å, 3 Sr at 3.22–3.65 Å
B ×16; neighbours 5 Rh at 2.12–2.18 Å, 4 Sr at 3.04–3.36 Å
Rh ×4; neighbours 4 B at 2.18 Å, 4 Rh at 2.85 Å, 6 Sr at 3.20–4.00 Å
Rh ×8; neighbours 4 B at 2.17 Å, 6 Rh at 2.76–2.85 Å, 4 Sr at 3.28 Å
Rh ×8; neighbours 4 B at 2.12 Å, 4 Rh at 2.76–2.81 Å, 4 Sr at 3.09 Å
Volume 154.8 Å³ per formula unit, formation energy -573 kJ/mol

### CeP
Space group Pm-3m (No. 221), 2 atoms in the conventional cell
Cell: a = 3.543 Å
Ce ×1; neighbours 8 P at 3.07 Å, 18 Ce at 3.54–5.01 Å
P ×1; neighbours 8 Ce at 3.07 Å
Volume 44.5 Å³ per formula unit, formation energy -256 kJ/mol

### KTeO7
Space group P2_1/c (No. 14), 36 atoms in the conventional cell
Cell: a = 10.110 Å, b = 5.660 Å, c = 13.268 Å, β = 115.50 °
K ×4; neighbours 8 O at 2.65–3.53 Å
Te ×4; neighbours 3 O at 1.81–2.04 Å
O ×4; neighbours 1 O at 1.21 Å, 1 K at 3.53 Å
O ×4; neighbours 1 Te at 1.81 Å, 2 K at 2.65 Å
O ×4; neighbours 1 O at 1.21 Å
O ×4; neighbours 1 O at 1.24 Å, 1 K at 3.03 Å
O ×4; neighbours 1 O at 1.57 Å, 1 Te at 2.04 Å, 1 K at 2.89 Å
O ×4; neighbours 1 Te at 1.81 Å, 2 K at 2.66–2.68 Å
O ×4; neighbours 2 O at 1.24–1.57 Å, 1 K at 3.47 Å
Volume 171.3 Å³ per formula unit, formation energy -501 kJ/mol

### Sr6Rh30As19
Space group P-3 (No. 147), 55 atoms in the conventional cell
Cell: a = 16.095 Å, c = 3.901 Å
Sr ×6; neighbours 6 As at 3.06–3.10 Å, 12 Rh at 3.18–3.61 Å, 2 Sr at 3.90 Å
As ×6; neighbours 6 Rh at 2.45–2.60 Å, 2 Sr at 3.06–3.08 Å
As ×6; neighbours 7 Rh at 2.41–2.55 Å, 2 Sr at 3.08–3.10 Å
As ×6; neighbours 7 Rh at 2.44–2.54 Å, 2 Sr at 3.08–3.10 Å
As ×1; neighbours 6 Rh at 2.44 Å
Rh ×6; neighbours 4 As at 2.46–2.52 Å, 5 Rh at 2.79–2.95 Å, 3 Sr at 3.18–3.44 Å
Rh ×6; neighbours 4 As at 2.41–2.55 Å, 7 Rh at 2.83–2.99 Å, 1 Sr at 3.50 Å
Rh ×6; neighbours 4 As at 2.45–2.54 Å, 5 Rh at 2.79–2.94 Å, 3 Sr at 3.18–3.48 Å
Rh ×6; neighbours 5 As at 2.46–2.60 Å, 6 Rh at 2.84–2.95 Å, 2 Sr at 3.60 Å
Rh ×6; neighbours 4 As at 2.44–2.55 Å, 5 Rh at 2.81–2.89 Å, 3 Sr at 3.19–3.45 Å
Volume 875.2 Å³ per formula unit, formation energy -3779 kJ/mol
Same arrangement of atoms: U6Pt30Si19, Eu6Rh30P19

### Y2RuGe2
Space group C2/m (No. 12), 20 atoms in the conventional cell
Cell: a = 10.694 Å, b = 4.258 Å, c = 10.094 Å, β = 118.21 °
Y ×4; neighbours 6 Ge at 2.90–3.19 Å, 2 Ru at 3.24 Å, 9 Y at 3.50–4.26 Å
Y ×4; neighbours 7 Ge at 2.91–3.43 Å, 4 Ru at 3.06–3.13 Å, 7 Y at 3.49–4.26 Å
Ge ×4; neighbours 3 Ru at 2.43–2.50 Å, 1 Ge at 2.74 Å, 6 Y at 2.90–3.43 Å
Ge ×4; neighbours 1 Ru at 2.60 Å, 1 Ge at 2.64 Å, 7 Y at 2.91–3.19 Å
Ru ×4; neighbours 4 Ge at 2.43–2.60 Å, 6 Y at 3.06–3.24 Å, 2 Ru at 3.22 Å
Volume 101.3 Å³ per formula unit, formation energy -430 kJ/mol

### K3VO4
Space group P2_13 (No. 198), 32 atoms in the conventional cell
Cell: a = 8.225 Å
K ×4; neighbours 7 O at 2.58–2.78 Å
K ×4; neighbours 9 O at 2.69–3.46 Å
K ×4; neighbours 6 O at 2.66–3.22 Å
V ×4; neighbours 4 O at 1.70–1.72 Å
O ×12; neighbours 1 V at 1.72 Å, 5 K at 2.66–3.05 Å
O ×4; neighbours 1 V at 1.70 Å, 7 K at 2.58–3.46 Å
Volume 139.1 Å³ per formula unit, formation energy -1780 kJ/mol